# Relaxed crystal structures (calculated, from a machine-learned potential, ±0.03 eV per atom)

BaGeP2O8
Space group C2/m (No. 12), 24 atoms in the conventional cell
Cell: a = 7.919 Å, b = 5.062 Å, c = 7.677 Å, β = 95.13 °
Ba ×2; neighbours 10 O at 2.75–3.02 Å
Ge ×2; neighbours 6 O at 1.82–1.87 Å
P ×4; neighbours 4 O at 1.51–1.55 Å
O ×4; neighbours 1 P at 1.52 Å, 1 Ge at 1.82 Å
O ×4; neighbours 1 P at 1.51 Å, 3 Ba at 2.75–3.02 Å
O ×8; neighbours 1 P at 1.55 Å, 1 Ge at 1.87 Å, 1 Ba at 2.79 Å
Volume 153.3 Å³ per formula unit, formation energy -32.52 eV per formula unit

Li3Cr2P3O12
Space group C2/m (No. 12), 80 atoms in the conventional cell
Cell: a = 7.966 Å, b = 5.249 Å, c = 18.333 Å, β = 90.46 °
Li ×4; neighbours 6 O at 2.00–2.21 Å
Li ×4; neighbours 4 O at 1.87–2.07 Å
Li ×4; neighbours 4 O at 1.90–2.08 Å
Cr ×4; neighbours 6 O at 1.90–2.05 Å
Cr ×2; neighbours 6 O at 1.95–1.99 Å
Cr ×2; neighbours 6 O at 1.93–2.03 Å
P ×4; neighbours 4 O at 1.49–1.57 Å
P ×4; neighbours 4 O at 1.49–1.56 Å
P ×4; neighbours 4 O at 1.50–1.58 Å
O ×4; neighbours 1 P at 1.49 Å, 2 Li at 1.87–2.01 Å
O ×8; neighbours 1 P at 1.56 Å, 1 Cr at 1.99 Å, 2 Li at 2.07–2.18 Å
O ×8; neighbours 1 P at 1.58 Å, 2 Cr at 2.03–2.05 Å
O ×8; neighbours 1 P at 1.57 Å, 1 Cr at 1.98 Å, 2 Li at 2.08–2.21 Å
O ×4; neighbours 1 P at 1.51 Å, 1 Cr at 1.90 Å
O ×4; neighbours 1 P at 1.53 Å, 1 Cr at 1.95 Å, 1 Li at 1.97 Å
O ×4; neighbours 1 P at 1.52 Å, 1 Li at 1.98 Å, 1 Cr at 1.99 Å
O ×4; neighbours 1 P at 1.50 Å, 1 Cr at 1.93 Å
O ×4; neighbours 1 P at 1.49 Å, 2 Li at 1.90–2.00 Å
Volume 191.7 Å³ per formula unit, formation energy -51.23 eV per formula unit

# Relaxed crystal structures (±5 kJ/mol per atom)

LiMn2F9
Space group P1 (No. 1), 24 atoms in the conventional cell
Cell: a = 5.171 Å, b = 5.202 Å, c = 13.394 Å, α = 78.85 °, β = 86.88 °, γ = 61.69 °
Li ×1 at 0.2940 0.7186 0.5332; neighbours 5 F at 1.89–2.05 Å
Li ×1 at 0.4984 0.4918 0.0066; neighbours 6 F at 1.95–2.10 Å
Mn ×1 at 0.1801 0.0725 0.1505; neighbours 6 F at 1.74–1.90 Å, 1 Mn at 2.66 Å
Mn ×1 at 0.3638 0.0108 0.3393; neighbours 6 F at 1.70–1.94 Å, 1 Mn at 2.66 Å
Mn ×1 at 0.6518 0.9634 0.6667; neighbours 6 F at 1.74–1.90 Å, 1 Mn at 2.66 Å
Mn ×1 at 0.8221 0.9223 0.8554; neighbours 6 F at 1.73–1.93 Å, 1 Mn at 2.66 Å
F ×1 at 0.1923 0.7437 0.8910; neighbours 1 Mn at 1.73 Å, 1 Li at 2.03 Å
F ×1 at 0.5599 0.6657 0.4193; neighbours 1 Mn at 1.75 Å, 1 Li at 1.97 Å
F ×1 at 0.4394 0.8010 0.6430; neighbours 1 Mn at 1.74 Å, 1 Li at 1.89 Å
F ×1 at 0.5566 0.8914 0.2173; neighbours 2 Mn at 1.90–1.92 Å
F ×1 at 0.8794 0.1030 0.7218; neighbours 2 Mn at 1.89–1.93 Å
F ×1 at 0.1243 0.1256 0.4370; neighbours 1 Mn at 1.74 Å, 1 Li at 2.05 Å
F ×1 at 0.1344 0.3426 0.2353; neighbours 2 Mn at 1.90 Å
F ×1 at 0.2831 0.2579 0.0466; neighbours 1 Mn at 1.74 Å, 1 Li at 1.99 Å
F ×1 at 0.7180 0.7420 0.9587; neighbours 1 Mn at 1.73 Å, 1 Li at 2.10 Å
F ×1 at 0.8767 0.6420 0.7723; neighbours 2 Mn at 1.89–1.91 Å
F ×1 at 0.9026 0.8126 0.5755; neighbours 1 Mn at 1.74 Å, 1 Li at 1.92 Å
F ×1 at 0.1231 0.8836 0.2783; neighbours 2 Mn at 1.89–1.94 Å
F ×1 at 0.4485 0.0941 0.7842; neighbours 2 Mn at 1.90–1.92 Å
F ×1 at 0.2564 0.7728 0.0933; neighbours 1 Mn at 1.74 Å, 1 Li at 1.95 Å
F ×1 at 0.5778 0.1580 0.3667; neighbours 1 Mn at 1.70 Å
F ×1 at 0.4381 0.2999 0.5861; neighbours 1 Mn at 1.74 Å, 1 Li at 1.93 Å
F ×1 at 0.8082 0.2602 0.1142; neighbours 1 Mn at 1.74 Å, 1 Li at 1.96 Å
F ×1 at 0.7354 0.2321 0.9073; neighbours 1 Mn at 1.73 Å, 1 Li at 2.01 Å
Volume 155.4 Å³ per formula unit, formation energy -2838 kJ/mol

LaIrSi3
Space group I4mm (No. 107), 10 atoms in the conventional cell
Cell: a = 4.263 Å, c = 9.811 Å
La ×2 at 0.5000 0.5000 0.5008; neighbours 12 Si at 3.13–3.34 Å, 5 Ir at 3.38 Å, 4 La at 4.26 Å
Si ×4 at 0.0000 0.5000 0.7383; neighbours 2 Ir at 2.38 Å, 2 Si at 2.60 Å, 4 La at 3.16–3.34 Å
Si ×2 at 0.0000 0.0000 0.5872; neighbours 1 Ir at 2.37 Å, 4 Si at 2.60 Å, 4 La at 3.13 Å
Ir ×2 at 0.5000 0.5000 0.8459; neighbours 5 Si at 2.37 Å, 5 La at 3.38 Å
Volume 89.2 Å³ per formula unit, formation energy -408 kJ/mol